# Relaxed crystal structure (calculated, machine-learned potential, ±0.05 eV per atom)

### MoCoSi
Space group Amm2 (No. 38), 24 atoms in the conventional cell
Cell: a = 7.415 Å, b = 4.814 Å, c = 8.185 Å
Co ×4 at 0.2380 0.0000 0.0021; neighbours 4 Si at 2.24–2.34 Å, 2 Co at 2.43 Å, 6 Mo at 2.77–2.82 Å
Co ×4 at 0.5000 0.7554 0.4059; neighbours 2 Si at 2.32–2.43 Å, 4 Co at 2.35–2.46 Å, 6 Mo at 2.69–2.83 Å
Si ×2 at 0.5000 0.0000 0.1613; neighbours 6 Co at 2.32–2.43 Å, 6 Mo at 2.76–2.79 Å
Si ×4 at 0.0000 0.2462 0.5878; neighbours 2 Co at 2.26 Å, 4 Si at 2.33–2.44 Å, 6 Mo at 2.68–2.74 Å
Si ×2 at 0.0000 0.0000 0.8328; neighbours 2 Co at 2.24 Å, 4 Si at 2.33–2.42 Å, 6 Mo at 2.67–2.76 Å
Mo ×4 at 0.8177 0.0000 0.3374; neighbours 5 Co at 2.69–2.79 Å, 4 Mo at 2.70–2.93 Å, 7 Si at 2.73–2.76 Å
Mo ×4 at 0.6887 0.0000 0.6697; neighbours 5 Si at 2.67–2.79 Å, 7 Co at 2.69–2.83 Å, 4 Mo at 2.80–2.93 Å
Volume 36.5 Å³ per formula unit, formation energy -0.95 eV per formula unit